Relaxed crystal structures (computed, machine-learned potential, ±0.05 eV per atom)

Fe7Sb3P3Br3O18
Space group P1 (No. 1), 136 atoms in the conventional cell
Cell: a = 5.159 Å, b = 14.980 Å, c = 25.685 Å, α = 89.93 °, β = 89.91 °, γ = 89.93 °
Fe: neighbours 5 to 6 O at 1.97–2.37 Å, 0 to 1 Br at 2.51–2.63 Å, 0 to 2 Fe at 2.58 Å
Sb: neighbours 4 O at 2.02–2.23 Å
P: neighbours 4 O at 1.52–1.56 Å
Br: neighbours 2 Fe at 2.51–2.63 Å
O: neighbours 0 to 2 Sb at 2.02–2.23 Å, 2 Fe at 1.97–2.37 Å, 0 to 1 P at 1.52–1.56 Å
Volume 496.2 Å³ per formula unit, formation energy -61.54 eV per formula unit

Na2H5PO6
Space group Pbca (No. 61), 112 atoms in the conventional cell
Cell: a = 6.516 Å, b = 16.767 Å, c = 10.254 Å
Na ×8 at 0.8301 0.7281 0.2682; neighbours 6 O at 2.30–2.54 Å
Na ×8 at 0.6411 0.4990 0.3485; neighbours 5 O at 2.31–2.47 Å
P ×8 at 0.6232 0.8381 0.0164; neighbours 4 O at 1.51–1.61 Å
H ×8 at 0.4767 0.9110 0.3920; neighbours 1 O at 0.97 Å
H ×8 at 0.5751 0.8837 0.2629; neighbours 1 O at 0.98 Å
H ×8 at 0.7912 0.5982 0.1159; neighbours 1 O at 0.98 Å
H ×8 at 0.5590 0.6113 0.1296; neighbours 1 O at 0.97 Å
H ×8 at 0.4813 0.7227 0.9639; neighbours 1 O at 1.00 Å
O ×8 at 0.8483 0.8518 0.9778; neighbours 1 P at 1.54 Å, 1 Na at 2.54 Å
O ×8 at 0.6011 0.8058 0.1536; neighbours 1 P at 1.51 Å, 2 Na at 2.30–2.34 Å
O ×8 at 0.4932 0.9108 0.9897; neighbours 1 P at 1.51 Å, 2 Na at 2.31–2.39 Å
O ×8 at 0.5492 0.7684 0.9188; neighbours 1 H at 1.00 Å, 1 P at 1.61 Å, 2 Na at 2.39 Å
O ×8 at 0.5498 0.9313 0.3162; neighbours 2 H at 0.97 Å, 2 Na at 2.33–2.38 Å
O ×8 at 0.6824 0.6044 0.1816; neighbours 2 H at 0.97 Å, 2 Na at 2.45–2.47 Å
Volume 140.0 Å³ per formula unit, formation energy -25.07 eV per formula unit

---

Relaxed crystal structures (±5 kJ/mol per atom)

Ba2TiS4
Space group Pnma (No. 62), 28 atoms in the conventional cell
Cell: a = 9.042 Å, b = 6.765 Å, c = 12.265 Å
Ba ×4; neighbours 8 S at 3.16–3.70 Å
Ba ×4; neighbours 9 S at 3.14–3.54 Å
Ti ×4; neighbours 4 S at 2.22–2.25 Å
S ×4; neighbours 1 Ti at 2.25 Å, 5 Ba at 3.14–3.70 Å
S ×8; neighbours 1 Ti at 2.22 Å, 4 Ba at 3.22–3.32 Å
S ×4; neighbours 1 Ti at 2.25 Å, 4 Ba at 3.16–3.54 Å
Volume 187.6 Å³ per formula unit, formation energy -1406 kJ/mol

---

BaNiP2O7
Space group P-1 (No. 2), 22 atoms in the conventional cell
Cell: a = 5.269 Å, b = 7.229 Å, c = 7.544 Å, α = 102.02 °, β = 91.70 °, γ = 95.14 °
Ba ×2; neighbours 11 O at 2.70–3.57 Å
Ni ×2; neighbours 5 O at 1.98–2.09 Å
P ×2; neighbours 4 O at 1.50–1.61 Å
P ×2; neighbours 4 O at 1.48–1.61 Å
O ×2; neighbours 1 P at 1.50 Å, 3 Ba at 2.73–2.90 Å
O ×2; neighbours 1 P at 1.52 Å, 1 Ni at 2.00 Å, 2 Ba at 2.91–3.57 Å
O ×2; neighbours 1 P at 1.52 Å, 1 Ni at 1.98 Å, 1 Ba at 2.76 Å
O ×2; neighbours 1 P at 1.53 Å, 1 Ni at 2.01 Å, 2 Ba at 2.75–2.95 Å
O ×2; neighbours 1 P at 1.55 Å, 2 Ni at 2.02–2.09 Å, 1 Ba at 2.92 Å
O ×2; neighbours 2 P at 1.61 Å
O ×2; neighbours 1 P at 1.48 Å, 2 Ba at 2.70–3.14 Å
Volume 139.8 Å³ per formula unit, formation energy -2824 kJ/mol

---

FeH9C5NO6
Space group Cc (No. 9), 88 atoms in the conventional cell
Cell: a = 13.948 Å, b = 8.118 Å, c = 8.733 Å, β = 122.91 °
Fe ×4; neighbours 6 O at 2.00 Å
H ×4; neighbours 1 C at 1.10 Å
H ×4; neighbours 1 C at 1.10 Å
H ×4; neighbours 1 C at 1.09 Å
H ×4; neighbours 1 C at 1.10 Å
H ×4; neighbours 1 C at 1.10 Å
H ×4; neighbours 1 C at 1.09 Å
H ×4; neighbours 1 C at 1.09 Å
H ×4; neighbours 1 C at 1.10 Å
H ×4; neighbours 1 C at 1.10 Å
C ×4; neighbours 3 H at 1.09 Å, 1 N at 1.43 Å
C ×4; neighbours 3 H at 1.09 Å, 1 N at 1.44 Å
C ×4; neighbours 1 H at 1.10 Å, 2 O at 1.26 Å
C ×4; neighbours 1 H at 1.10 Å, 2 O at 1.25 Å
C ×4; neighbours 1 H at 1.09 Å, 2 O at 1.25 Å
N ×4; neighbours 2 C at 1.43 Å
O ×4; neighbours 1 C at 1.26 Å, 1 Fe at 2.01 Å
O ×4; neighbours 1 C at 1.25 Å, 1 Fe at 2.00 Å
O ×4; neighbours 1 C at 1.26 Å, 1 Fe at 2.01 Å
O ×4; neighbours 1 C at 1.26 Å, 1 Fe at 2.01 Å
O ×4; neighbours 1 C at 1.26 Å, 1 Fe at 2.01 Å
O ×4; neighbours 1 C at 1.25 Å, 1 Fe at 2.00 Å
Volume 207.5 Å³ per formula unit, formation energy -1304 kJ/mol